# Crystal structures of Li3BiP2O8 (calculated, from a machine-learned potential, ±7 meV/atom)

A) C2/c, 155.1 Å³ per formula unit, relative energy 34 meV/atom; a = 8.979 Å, b = 4.613 Å, c = 15.117 Å, β = 97.9 °
   Li: 4 O at 1.94–2.04 Å
   Bi: 6 O at 2.25–2.52 Å
   P: 4 O at 1.52–1.56 Å
   O: 1 P at 1.52–1.56 Å, 0 to 3 Li at 1.94–2.04 Å, 0 to 1 Bi at 2.25–2.52 Å

B) C2/m, 150.4 Å³ per formula unit, relative energy 36 meV/atom; a = 8.560 Å, b = 5.657 Å, c = 6.225 Å, β = 93.5 °
   Li: 4 to 6 O at 1.99–2.17 Å
   Bi: 6 O at 2.34–2.38 Å
   P: 4 O at 1.51–1.55 Å
   O: 1 P at 1.51–1.55 Å, 1 to 2 Li at 1.99–2.17 Å, 0 to 1 Bi at 2.34–2.38 Å

C) P2_1/m, 161.5 Å³ per formula unit, relative energy 72 meV/atom; a = 6.688 Å, b = 5.246 Å, c = 9.275 Å, β = 97.0 °
   Li: 3 to 4 O at 1.84–2.07 Å
   Bi: 6 O at 2.17–2.62 Å
   P: 4 O at 1.50–1.57 Å
   O: 1 P at 1.50–1.57 Å, 1 to 2 Li at 1.84–2.07 Å, 0 to 1 Bi at 2.17–2.62 Å

D) P1, 164.0 Å³ per formula unit, relative energy 26 meV/atom; a = 8.538 Å, b = 8.647 Å, c = 9.606 Å, α = 83.8 °, β = 68.5 °, γ = 88.2 °
   Li: 4 to 5 O at 1.83–2.39 Å
   Bi: 6 to 8 O at 2.15–2.92 Å
   P: 4 O at 1.50–1.60 Å
   O: 1 P at 1.50–1.60 Å, 0 to 3 Li at 1.83–2.39 Å, 0 to 3 Bi at 2.15–2.92 Å

E) P2_1/c, 153.4 Å³ per formula unit, relative energy 13 meV/atom; a = 18.738 Å, b = 5.520 Å, c = 12.570 Å, β = 109.3 °
   Li: 4 to 5 O at 1.89–2.46 Å
   Bi: 8 O at 2.26–2.78 Å
   P: 4 O at 1.53–1.56 Å
   O: 1 P at 1.53–1.56 Å, 1 to 3 Li at 1.89–2.46 Å, 0 to 2 Bi at 2.26–2.78 Å

F) P2_1/c, 155.6 Å³ per formula unit, relative energy 2 meV/atom; a = 4.983 Å, b = 17.529 Å, c = 8.481 Å, β = 122.8 °
   Li: 4 to 5 O at 1.91–2.38 Å
   Bi: 7 O at 2.15–2.73 Å
   P: 4 O at 1.51–1.56 Å
   O: 1 P at 1.51–1.56 Å, 1 to 2 Li at 1.91–2.38 Å, 0 to 1 Bi at 2.15–2.73 Å

G) P1, 159.3 Å³ per formula unit, relative energy 0 meV/atom; a = 7.876 Å, b = 8.341 Å, c = 8.377 Å, α = 119.7 °, β = 90.4 °, γ = 90.2 °
   Li: 3 to 4 O at 1.81–2.30 Å
   Bi: 5 to 6 O at 2.18–2.92 Å
   P: 4 O at 1.51–1.57 Å
   O: 1 P at 1.51–1.57 Å, 0 to 3 Li at 1.81–2.30 Å, 0 to 2 Bi at 2.18–2.92 Å


# Crystal structures of Li3BiSi2O7

a) P1, 155.2 Å³ per formula unit, relative energy 0 meV/atom; a = 8.768 Å, b = 8.786 Å, c = 13.868 Å, α = 89.6 °, β = 88.6 °, γ = 60.7 °
   Li: 3 to 4 O at 1.79–2.30 Å
   Si: 4 O at 1.59–1.70 Å
   Bi: 5 to 6 O at 2.12–2.77 Å
   O: 1 to 2 Si at 1.59–1.70 Å, 0 to 3 Li at 1.79–2.30 Å, 0 to 1 Bi at 2.12–2.77 Å

b) Pnma, 152.4 Å³ per formula unit, relative energy 47 meV/atom; a = 9.493 Å, b = 12.981 Å, c = 4.946 Å
   Li: 3 to 5 O at 1.88–2.18 Å
   Si: 4 O at 1.61–1.68 Å
   Bi: 6 O at 2.30–2.43 Å
   O: 1 to 2 Si at 1.61–1.68 Å, 1 to 2 Li at 1.88–2.18 Å, 0 to 1 Bi at 2.30–2.43 Å


# Crystal structures of Li3Ca

A) I4/mmm, 107.1 Å³ per formula unit, relative energy 0 meV/atom
   Li: 4 Ca at 3.38 Å
   Li: 4 Ca at 3.31 Å
   Ca: 12 Li at 3.31–3.38 Å
B) Fm-3m, 106.8 Å³ per formula unit, relative energy 2 meV/atom
   Li: 4 Ca at 3.26 Å
   Li: 6 Ca at 3.77 Å
   Ca: 14 Li at 3.26–3.77 Å


# Crystal structures of Li3Co (±3 kJ/mol)

a) I4/mmm, 60.2 Å³ per formula unit, energy above the lowest 0.0 kJ/mol
   Li: 8 Li at 2.76–2.78 Å, 4 Co at 2.76 Å
   Li: 8 Li at 2.76 Å, 4 Co at 2.78 Å
   Co: 12 Li at 2.76–2.78 Å
b) P6_3/mmc, 60.7 Å³ per formula unit, energy above the lowest 2.1 kJ/mol
   Li: 8 Li at 2.65–2.88 Å, 4 Co at 2.76 Å
   Co: 12 Li at 2.76 Å


# Crystal structures of Li3Co2Ge2O8 (±10 kJ/mol)

A) P1, 171.1 Å³ per formula unit, relative energy 5.1 kJ/mol
   Li: 4 O at 1.87–2.03 Å
   Co: 4 O at 1.84–2.02 Å
   Ge: 4 O at 1.72–1.80 Å
   O: 1 Ge at 1.72–1.80 Å, 1 to 2 Li at 1.87–2.03 Å, 1 Co at 1.84–2.02 Å

B) P1, 173.5 Å³ per formula unit, relative energy 0.0 kJ/mol
   Li: 4 O at 1.84–2.06 Å
   Co: 4 O at 1.83–2.00 Å
   Ge: 4 O at 1.72–1.80 Å
   O: 1 Ge at 1.72–1.80 Å, 1 to 2 Li at 1.84–2.06 Å, 1 Co at 1.83–2.00 Å


# Crystal structures of Li3Co2Mn2O8 (±2 kcal/mol)

1) Pm, 131.4 Å³ per formula unit, relative energy 3.2 kcal/mol
   Li: 6 O at 2.03–2.17 Å
   Mn: 6 O at 1.87–1.98 Å, 2 Mn at 2.82 Å
   Co: 6 O at 1.89–1.94 Å
   O: 1 to 2 Co at 1.89–1.94 Å, 1 to 2 Mn at 1.87–1.98 Å, 1 to 3 Li at 2.03–2.17 Å
2) P-1, 133.8 Å³ per formula unit, relative energy 0.0 kcal/mol
   Li: 6 O at 2.01–2.19 Å
   Mn: 6 O at 1.88–1.93 Å
   Co: 6 O at 1.93–2.09 Å
   O: 1 to 2 Mn at 1.88–1.93 Å, 1 to 2 Co at 1.93–2.09 Å, 2 to 3 Li at 2.01–2.19 Å